## Relaxed crystal structures (calculated, ±0.7 kcal/mol per atom)

### Li4Fe2WTeO12
Space group P1 (No. 1), 20 atoms in the conventional cell
Cell: a = 4.962 Å, b = 5.247 Å, c = 7.406 Å, α = 94.32 °, β = 90.34 °, γ = 90.05 °
Li ×1 at 0.0068 0.5688 0.7169; neighbours 6 O at 1.97–2.32 Å
Li ×1 at 0.5118 0.0894 0.2008; neighbours 6 O at 1.92–2.15 Å
Li ×1 at 0.9976 0.5746 0.2065; neighbours 6 O at 1.94–2.28 Å
Li ×1 at 0.4850 0.0784 0.7188; neighbours 6 O at 1.96–2.40 Å
Fe ×1 at 0.0070 0.0019 0.4873; neighbours 6 O at 1.68–2.04 Å
Fe ×1 at 0.4991 0.5142 0.0004; neighbours 6 O at 1.90–2.08 Å
Te ×1 at 0.5052 0.5025 0.4987; neighbours 6 O at 1.86–2.02 Å
W ×1 at 0.9840 0.0046 0.9747; neighbours 6 O at 1.79–2.35 Å
O ×1 at 0.2968 0.7954 0.5831; neighbours 1 Te at 1.92 Å, 2 Li at 1.96–2.16 Å, 1 Fe at 1.96 Å
O ×1 at 0.1322 0.9860 0.2759; neighbours 1 Fe at 1.68 Å, 2 Li at 2.05–2.28 Å, 1 W at 2.35 Å
O ×1 at 0.3108 0.1678 0.9559; neighbours 1 W at 1.84 Å, 2 Li at 1.99–2.13 Å, 1 Fe at 2.05 Å
O ×1 at 0.1981 0.2844 0.5770; neighbours 1 Fe at 1.84 Å, 2 Li at 2.00–2.11 Å, 1 Te at 2.02 Å
O ×1 at 0.8141 0.2963 0.0696; neighbours 1 W at 1.84 Å, 2 Li at 1.94–2.13 Å, 1 Fe at 2.02 Å
O ×1 at 0.3687 0.4729 0.2637; neighbours 1 Te at 1.86 Å, 2 Li at 1.97–2.15 Å, 1 Fe at 2.08 Å
O ×1 at 0.6242 0.4760 0.7404; neighbours 1 Te at 1.90 Å, 2 Li at 1.97–2.19 Å, 1 Fe at 2.02 Å
O ×1 at 0.1685 0.6843 0.9591; neighbours 1 Fe at 1.90 Å, 1 W at 1.91 Å, 2 Li at 2.01–2.14 Å
O ×1 at 0.8282 0.6751 0.4416; neighbours 1 Te at 1.91 Å, 1 Fe at 1.94 Å, 2 Li at 1.97–2.32 Å
O ×1 at 0.7021 0.8122 0.0757; neighbours 1 Fe at 1.91 Å, 1 W at 1.91 Å, 2 Li at 1.92–2.19 Å
O ×1 at 0.8684 0.9872 0.7444; neighbours 1 W at 1.79 Å, 2 Li at 1.97–2.30 Å, 1 Fe at 2.04 Å
O ×1 at 0.6915 0.1703 0.4383; neighbours 1 Fe at 1.85 Å, 2 Li at 1.98–2.40 Å, 1 Te at 2.00 Å
Volume 192.3 Å³ per formula unit, formation energy −820 kcal/mol

### Li4FeWTe2O12
Space group P1 (No. 1), 20 atoms in the conventional cell
Cell: a = 5.091 Å, b = 5.396 Å, c = 7.376 Å, α = 94.62 °, β = 90.05 °, γ = 90.29 °
Li ×1 at 0.9970 0.4430 0.3057; neighbours 6 O at 1.92–2.44 Å
Li ×1 at 0.4977 0.9185 0.7633; neighbours 6 O at 1.90–2.46 Å
Li ×1 at 0.0107 0.4459 0.7637; neighbours 5 O at 1.91–2.41 Å
Li ×1 at 0.4948 0.9017 0.3140; neighbours 6 O at 1.98–2.20 Å
Fe ×1 at 0.5007 0.4838 0.5017; neighbours 6 O at 1.96–2.10 Å
Te ×1 at 0.0033 0.0014 0.5044; neighbours 6 O at 1.87–2.06 Å
Te ×1 at 0.4981 0.4797 0.9998; neighbours 6 O at 1.90–2.23 Å
W ×1 at 0.0027 0.9902 0.0071; neighbours 6 O at 1.81–2.05 Å
O ×1 at 0.2928 0.1874 0.4234; neighbours 1 Te at 1.90 Å, 1 Fe at 1.96 Å, 2 Li at 1.98–2.27 Å
O ×1 at 0.1295 0.0267 0.7517; neighbours 1 Te at 1.93 Å, 2 Li at 1.97–2.34 Å, 1 W at 2.02 Å
O ×1 at 0.3113 0.8498 0.0635; neighbours 1 W at 1.81 Å, 2 Li at 2.07–2.46 Å, 1 Te at 2.23 Å
O ×1 at 0.1907 0.7118 0.4299; neighbours 1 Te at 1.88 Å, 2 Li at 1.92–2.07 Å, 1 Fe at 2.10 Å
O ×1 at 0.8271 0.7015 0.9251; neighbours 1 W at 1.85 Å, 2 Li at 1.99–2.42 Å, 1 Te at 2.15 Å
O ×1 at 0.3797 0.5316 0.7560; neighbours 2 Li at 1.93–2.17 Å, 1 Te at 1.94 Å, 1 Fe at 1.97 Å
O ×1 at 0.6239 0.5174 0.2432; neighbours 1 Te at 1.90 Å, 2 Li at 2.00–2.20 Å, 1 Fe at 2.03 Å
O ×1 at 0.1622 0.3319 0.0545; neighbours 1 Te at 1.94 Å, 1 W at 2.01 Å, 2 Li at 2.08–2.41 Å
O ×1 at 0.8327 0.3128 0.5487; neighbours 1 Te at 1.90 Å, 2 Li at 1.91–2.15 Å, 1 Fe at 1.97 Å
O ×1 at 0.6849 0.1843 0.9239; neighbours 1 Te at 1.91 Å, 1 Li at 2.02 Å, 1 W at 2.05 Å
O ×1 at 0.8666 0.0094 0.2416; neighbours 1 W at 1.86 Å, 2 Li at 2.06–2.44 Å, 1 Te at 2.06 Å
O ×1 at 0.6936 0.8287 0.5499; neighbours 1 Te at 1.87 Å, 2 Li at 1.90–2.08 Å, 1 Fe at 2.10 Å
Volume 201.9 Å³ per formula unit, formation energy −825 kcal/mol

### LiFeTiO4
Space group Cm (No. 8), 28 atoms in the conventional cell
Cell: a = 10.102 Å, b = 5.904 Å, c = 5.831 Å, β = 124.55 °
Li ×2 at 0.1278 0.5000 0.3791; neighbours 6 O at 2.03–2.11 Å
Li ×2 at 0.7441 0.5000 0.7508; neighbours 4 O at 1.95 Å
Ti ×4 at 0.8877 0.7409 0.3852; neighbours 6 O at 1.80–2.11 Å, 1 Ti at 2.84 Å
Fe ×2 at 0.1230 0.5000 0.8800; neighbours 6 O at 1.97–2.06 Å
Fe ×2 at 0.5079 0.5000 0.9952; neighbours 4 O at 1.86–1.96 Å
O ×2 at 0.3708 0.5000 0.1343; neighbours 2 Fe at 1.96–2.06 Å, 2 Ti at 2.06 Å
O ×2 at 0.3716 0.5000 0.5981; neighbours 1 Fe at 1.91 Å, 1 Li at 2.03 Å, 2 Ti at 2.03 Å
O ×4 at 0.1346 0.7395 0.1255; neighbours 2 Fe at 1.86–1.97 Å, 1 Li at 2.08 Å, 1 Ti at 2.11 Å
O ×2 at 0.8772 0.5000 0.6034; neighbours 2 Ti at 1.95 Å, 1 Li at 1.96 Å, 1 Fe at 2.05 Å
O ×2 at 0.8756 0.5000 0.1599; neighbours 2 Ti at 1.89 Å, 2 Li at 1.96–2.11 Å
O ×4 at 0.1037 0.2648 0.6139; neighbours 1 Ti at 1.80 Å, 2 Li at 1.95–2.06 Å, 1 Fe at 2.01 Å
Volume 71.6 Å³ per formula unit, formation energy −405 kcal/mol


## Relaxed crystal structures (±0.03 eV per atom)

### Li2FeTiO4
Space group P1 (No. 1), 32 atoms in the conventional cell
Cell: a = 5.702 Å, b = 5.702 Å, c = 9.060 Å, α = 89.47 °, β = 71.73 °, γ = 88.54 °
Li ×1 at 0.3769 0.7495 0.7468
Li ×1 at 0.8770 0.2494 0.7474
Li ×1 at 0.6294 0.7489 0.2440
Li ×1 at 0.1291 0.2485 0.2438
Li ×1 at 0.5175 0.0010 0.9737
Li ×1 at 0.0118 0.4956 0.9737
Li ×1 at 0.7368 0.0002 0.5260
Li ×1 at 0.2347 0.5027 0.5256
Ti ×1 at 0.2366 0.0117 0.4989
Ti ×1 at 0.7393 0.5139 0.4989
Ti ×1 at 0.5052 0.4978 0.9941
Ti ×1 at 0.0036 0.9987 0.9946
Fe ×1 at 0.8749 0.7489 0.7524
Fe ×1 at 0.1353 0.7475 0.2341
Fe ×1 at 0.3742 0.2488 0.7537
Fe ×1 at 0.6231 0.2481 0.2572
O ×1 at 0.1282 0.9988 0.7457
O ×1 at 0.6293 0.4978 0.7457
O ×1 at 0.3538 0.9880 0.2806
O ×1 at 0.8716 0.5057 0.2806
O ×1 at 0.5043 0.7439 0.5036
O ×1 at 0.0043 0.2440 0.5035
O ×1 at 0.5000 0.2488 0.5021
O ×1 at 0.9997 0.7494 0.5018
O ×1 at 0.6259 0.9986 0.7491
O ×1 at 0.1273 0.4991 0.7489
O ×1 at 0.8861 0.0053 0.2166
O ×1 at 0.4017 0.4902 0.2164
O ×1 at 0.2525 0.2483 0.9980
O ×1 at 0.7528 0.7484 0.9977
O ×1 at 0.2565 0.7482 0.9902
O ×1 at 0.7564 0.2482 0.9904
Volume 69.9 Å³ per formula unit, formation energy -19.61 eV per formula unit

### LiFeTiO4
Space group P4_322 (No. 95), 28 atoms in the conventional cell
Cell: a = 5.878 Å, c = 8.222 Å
Li ×4 at 0.0000 0.2293 0.0000
Ti ×4 at 0.2226 0.5000 0.2500
Fe ×4 at 0.2567 0.2567 0.6250
O ×8 at 0.0136 0.2644 0.2556
O ×8 at 0.2642 0.4862 0.0140
Volume 71.0 Å³ per formula unit, formation energy -17.72 eV per formula unit

### Li4Fe3TiO8
Space group R-3m (No. 166), 48 atoms in the conventional cell
Cell: a = 5.870 Å, c = 14.435 Å
Li ×3 at 0.3333 0.6667 0.1667
Li ×9 at 0.8333 0.1667 0.1667
Ti ×3 at 0.6667 0.3333 0.3333
Fe ×9 at 0.1667 0.8333 0.3333
O ×6 at 0.6667 0.3333 0.0758
O ×18 at 0.1604 0.8396 0.0773
Volume 143.6 Å³ per formula unit, formation energy -35.56 eV per formula unit

### LiFeTiO4
Space group Pnma (No. 62), 28 atoms in the conventional cell
Cell: a = 8.899 Å, b = 2.913 Å, c = 10.686 Å
Li ×4 at 0.2521 0.2500 0.6173
Ti ×4 at 0.0841 0.2500 0.3911
Fe ×4 at 0.0629 0.2500 0.8892
O ×4 at 0.2876 0.2500 0.3494
O ×4 at 0.3825 0.2500 0.0171
O ×4 at 0.4850 0.2500 0.7903
O ×4 at 0.0862 0.2500 0.0761
Volume 69.3 Å³ per formula unit, formation energy -17.48 eV per formula unit

### Li5Fe5Ti2O12
Space group P1 (No. 1), 24 atoms in the conventional cell
Cell: a = 5.045 Å, b = 5.140 Å, c = 9.846 Å, α = 84.43 °, β = 78.48 °, γ = 60.61 °
Li ×1 at 0.3247 0.8401 0.2437
Li ×1 at 0.1639 0.1567 0.7537
Li ×1 at 0.8274 0.8439 0.7516
Li ×1 at 0.6761 0.1554 0.2434
Li ×1 at 0.0824 0.8353 0.0005
Ti ×1 at 0.7544 0.4950 0.0008
Ti ×1 at 0.2718 0.5014 0.5001
Fe ×1 at 0.9098 0.1672 0.4985
Fe ×1 at 0.4912 0.5091 0.7557
Fe ×1 at 0.0018 0.5077 0.2496
Fe ×1 at 0.5734 0.8407 0.4984
Fe ×1 at 0.4247 0.1519 0.0004
O ×1 at 0.7829 0.1859 0.8851
O ×1 at 0.0337 0.1849 0.1163
O ×1 at 0.6168 0.5043 0.3729
O ×1 at 0.8698 0.5052 0.6133
O ×1 at 0.4851 0.8180 0.8857
O ×1 at 0.6989 0.8189 0.1155
O ×1 at 0.3028 0.1869 0.3841
O ×1 at 0.5079 0.1924 0.6230
O ×1 at 0.1261 0.4798 0.8848
O ×1 at 0.3933 0.4805 0.1167
O ×1 at 0.9856 0.8223 0.3825
O ×1 at 0.1953 0.8168 0.6237
Volume 218.0 Å³ per formula unit, formation energy -53.42 eV per formula unit

### Li2Fe2TiO6
Space group C2/m (No. 12), 66 atoms in the conventional cell
Cell: a = 12.842 Å, b = 8.823 Å, c = 5.921 Å, β = 103.39 °
Li ×8 at 0.8309 0.6674 0.1681
Li ×4 at 0.0000 0.1774 0.5000
Ti ×4 at 0.0000 0.1663 0.0000
Ti ×2 at 0.0000 0.5000 0.0000
Fe ×8 at 0.8282 0.6634 0.6627
Fe ×4 at 0.3340 0.5000 0.6595
O ×4 at 0.4935 0.5000 0.7728
O ×8 at 0.8319 0.8263 0.4369
O ×8 at 0.8435 0.8271 0.9014
O ×4 at 0.1783 0.5000 0.5726
O ×4 at 0.1532 0.5000 0.0914
O ×8 at 0.9993 0.3303 0.7796
Volume 108.8 Å³ per formula unit, formation energy -24.92 eV per formula unit

### Li2Fe2TiO5
Space group P-1 (No. 2), 20 atoms in the conventional cell
Cell: a = 4.206 Å, b = 4.979 Å, c = 9.384 Å, α = 88.00 °, β = 89.96 °, γ = 65.07 °
Li ×2 at 0.1910 0.1047 0.6002
Li ×2 at 0.4066 0.6939 0.2022
Ti ×2 at 0.1343 0.2868 0.3052
Fe ×1 at 0.5000 0.5000 0.5000
Fe ×1 at 0.0000 0.5000 0.0000
Fe ×2 at 0.2925 0.9184 0.8974
O ×1 at 0.0000 0.5000 0.5000
O ×2 at 0.7120 0.0797 0.6010
O ×2 at 0.9086 0.6770 0.2074
O ×2 at 0.5909 0.2962 0.3030
O ×2 at 0.1974 0.0990 0.1183
O ×1 at 0.5000 0.5000 0.0000
Volume 89.0 Å³ per formula unit, formation energy -22.47 eV per formula unit

### Li2Fe3TiO8
Space group P-1 (No. 2), 28 atoms in the conventional cell
Cell: a = 5.862 Å, b = 5.894 Å, c = 8.298 Å, α = 90.10 °, β = 90.53 °, γ = 90.25 °
Li ×2 at 0.7575 0.4969 0.6256
Li ×2 at 0.2575 0.9935 0.1261
Ti ×2 at 0.7490 0.7461 0.2467
Fe ×1 at 0.5000 0.5000 0.0000
Fe ×1 at 0.5000 0.0000 0.5000
Fe ×1 at 0.0000 0.5000 0.0000
Fe ×2 at 0.7539 0.2512 0.2485
Fe ×1 at 0.0000 0.0000 0.5000
O ×2 at 0.7671 0.2163 0.4924
O ×2 at 0.2518 0.7247 0.9869
O ×2 at 0.9861 0.9960 0.2744
O ×2 at 0.4732 0.4913 0.7516
O ×2 at 0.5307 0.9946 0.2625
O ×2 at 0.0229 0.4916 0.7584
O ×2 at 0.7665 0.7792 0.4910
O ×2 at 0.2493 0.2627 0.9825
Volume 143.3 Å³ per formula unit, formation energy -29.31 eV per formula unit